Relaxed crystal structure (computed, ±0.05 eV/atom)

Ti3Si
Space group Fm-3m (No. 225), 16 atoms in the conventional cell
Cell: a = 6.266 Å
Ti ×8 at 0.2500 0.7500 0.7500; neighbours 10 Ti at 2.71–3.13 Å, 4 Si at 2.71 Å
Ti ×4 at 0.0000 0.5000 0.0000; neighbours 8 Ti at 2.71 Å, 6 Si at 3.13 Å
Si ×4 at 0.0000 0.0000 0.0000; neighbours 14 Ti at 2.71–3.13 Å
Volume 61.5 Å³ per formula unit, formation energy -0.275 eV/atom